## Crystal structures (calculated, machine-learned potential, ±1.2 kcal/mol per atom)

PrEr3
Space group I4/mmm (No. 139), 8 atoms in the conventional cell
Cell: a = 4.983 Å, c = 9.926 Å
Pr ×2 at 0.5000 0.5000 0.5000
Er ×4 at 0.5000 0.0000 0.7500
Er ×2 at 0.5000 0.5000 0.0000
Volume 123.2 Å³ per formula unit, formation energy 3 kcal/mol

Pr3Er
Space group Pm-3m (No. 221), 4 atoms in the conventional cell
Cell: a = 5.076 Å
Pr ×3 at 0.0000 0.5000 0.5000
Er ×1 at 0.0000 0.0000 0.0000
Volume 130.8 Å³ per formula unit, formation energy 2 kcal/mol

Pr3Er
Space group P6_3/mmc (No. 194), 8 atoms in the conventional cell
Cell: a = 7.248 Å, c = 5.812 Å
Pr ×6 at 0.1684 0.3368 0.2500
Er ×2 at 0.3333 0.6667 0.7500
Volume 132.2 Å³ per formula unit, formation energy 2 kcal/mol